Relaxed crystal structures (calculated, from a machine-learned potential, ±5 kJ/mol per atom)

ZrTiNi2
Space group Amm2 (No. 38), 8 atoms in the conventional cell
Cell: a = 4.038 Å, b = 3.102 Å, c = 9.710 Å
Zr ×2 at 0.5000 0.5000 0.6443
Ti ×2 at 0.0000 0.0000 0.8620
Ni ×2 at 0.0000 0.0000 0.5791
Ni ×2 at 0.5000 0.5000 0.9145
Volume 60.8 Å³ per formula unit, formation energy -147 kJ/mol

---

Na2Ge2O5
Space group Pna2_1 (No. 33), 36 atoms in the conventional cell
Cell: a = 8.397 Å, b = 12.155 Å, c = 4.882 Å
Na ×4 at 0.4286 0.7684 0.4315
Na ×4 at 0.3136 0.3048 0.3966
Ge ×4 at 0.4504 0.0719 0.4852
Ge ×4 at 0.3894 0.4744 0.8509
O ×4 at 0.4610 0.8067 0.9102
O ×4 at 0.4715 0.0492 0.8418
O ×4 at 0.4275 0.4837 0.4940
O ×4 at 0.3337 0.3429 0.9211
O ×4 at 0.2549 0.5820 0.9196
Volume 124.6 Å³ per formula unit, formation energy -1778 kJ/mol

---

SnTa2O6
Space group C2/c (No. 15), 36 atoms in the conventional cell
Cell: a = 17.118 Å, b = 4.856 Å, c = 5.524 Å, β = 90.91 °
Ta ×8 at 0.1696 0.7572 0.6674
Sn ×4 at 0.5000 0.2664 0.2500
O ×8 at 0.3568 0.9553 0.0654
O ×8 at 0.2189 0.0646 0.8515
O ×8 at 0.0725 0.0795 0.0946
Volume 114.8 Å³ per formula unit, formation energy -2390 kJ/mol

---

FeH12C4N10S4
Space group P-1 (No. 2), 31 atoms in the conventional cell
Cell: a = 5.145 Å, b = 7.956 Å, c = 8.674 Å, α = 78.85 °, β = 84.50 °, γ = 88.97 °
Fe ×1 at 0.0000 0.5000 0.0000
H ×2 at 0.1744 0.8161 0.2897
H ×2 at 0.2148 0.7979 0.0205
H ×2 at 0.3895 0.6455 0.1185
H ×2 at 0.0104 0.7753 0.6077
H ×2 at 0.6419 0.6297 0.5275
H ×2 at 0.7945 0.9127 0.5261
C ×2 at 0.8832 0.6409 0.3252
C ×2 at 0.6365 0.8203 0.8443
S ×2 at 0.7236 0.4819 0.2642
S ×2 at 0.4491 0.9776 0.7706
N ×2 at 0.0907 0.7233 0.2447
N ×2 at 0.2027 0.6858 0.1013
N ×2 at 0.9288 0.8224 0.5057
N ×2 at 0.8006 0.6878 0.4610
N ×2 at 0.7649 0.7039 0.8980
Volume 346.7 Å³ per formula unit, formation energy 34 kJ/mol


Crystal structures of Ca4ZrTi3Si4O20 (±5 kcal/mol)

A) P-1, 373.0 Å³ per formula unit, energy above the lowest 0.0 kcal/mol
   Ca: 8 O at 2.26–3.08 Å
   Zr: 6 O at 2.03–2.10 Å
   Ti: 6 O at 1.83–2.03 Å
   Si: 4 O at 1.62–1.64 Å
   O: 0 to 1 Si at 1.62–1.64 Å, 0 to 2 Ti at 1.83–2.03 Å, 1 to 2 Ca at 2.26–3.08 Å, 0 to 1 Zr at 2.03–2.10 Å
B) P1, 374.4 Å³ per formula unit, energy above the lowest 1.2 kcal/mol
   Ca: 7 to 8 O at 2.23–3.00 Å
   Zr: 6 O at 1.99–2.12 Å
   Ti: 6 O at 1.74–2.04 Å
   Si: 4 O at 1.62–1.64 Å
   O: 0 to 1 Si at 1.62–1.64 Å, 0 to 2 Ti at 1.74–2.04 Å, 1 to 2 Ca at 2.23–3.00 Å, 0 to 1 Zr at 1.99–2.12 Å


Crystal structures of ZrTiN2 (±3 kJ/mol)

A) R-3m, 42.7 Å³ per formula unit, relative energy 0.0 kJ/mol; a = 3.122 Å, c = 15.178 Å
   Zr (0.667, 0.333, 0.833): 6 N at 2.24 Å
   Ti (0.333, 0.667, 0.667): 6 N at 2.16 Å
   N (0.333, 0.667, 0.921): 3 Ti at 2.16 Å, 3 Zr at 2.24 Å

B) P4/mmm, 43.2 Å³ per formula unit, relative energy 8.8 kJ/mol; a = 3.130 Å, c = 4.415 Å
   Zr (0.500, 0.500, 0.000): 6 N at 2.21 Å
   Ti (0.000, 0.000, 0.500): 6 N at 2.21 Å
   N (0.500, 0.500, 0.500): 2 Zr at 2.21 Å, 4 Ti at 2.21 Å
   N (0.000, 0.000, 0.000): 2 Ti at 2.21 Å, 4 Zr at 2.21 Å


Crystal structures of ZrTiC2 (±7 meV/atom)

a) P4/mmm, 46.3 Å³ per formula unit, relative energy 39 meV/atom
   Zr: 6 C at 2.25 Å, 8 Ti at 3.20 Å, 4 Zr at 3.21 Å
   Ti: 6 C at 2.25 Å, 8 Zr at 3.20 Å, 4 Ti at 3.21 Å
   C: 2 Ti at 2.25 Å, 4 Zr at 2.27 Å
   C: 2 Zr at 2.25 Å, 4 Ti at 2.27 Å

b) R-3m, 45.9 Å³ per formula unit, relative energy 0 meV/atom
   Zr: 6 C at 2.30 Å, 6 Ti at 3.18 Å, 6 Zr at 3.20 Å
   Ti: 6 C at 2.21 Å, 6 Zr at 3.18 Å, 6 Ti at 3.20 Å
   C: 3 Ti at 2.21 Å, 3 Zr at 2.30 Å


Crystal structures of ZrTi2

1) P6/mmm, 58.2 Å³ per formula unit, energy above the lowest 0 meV/atom
   Zr: 2 Zr at 3.01 Å, 12 Ti at 3.12 Å
   Ti: 5 Ti at 2.73–3.01 Å, 6 Zr at 3.12 Å

2) Fd-3m, 59.4 Å³ per formula unit, energy above the lowest 198 meV/atom
   Zr: 12 Ti at 3.24 Å, 4 Zr at 3.38 Å
   Ti: 6 Ti at 2.76 Å, 6 Zr at 3.24 Å


Crystal structures of ZrV2

1) Fd-3m, 50.2 Å³ per formula unit, relative energy 18 meV/atom; a = 7.379 Å; origin choice 2
   Zr (0.375, 0.375, 0.875): 12 V at 3.06 Å, 4 Zr at 3.20 Å
   V (0.500, 0.000, 0.000): 6 V at 2.61 Å, 6 Zr at 3.06 Å

2) P6_3/mmc, 50.1 Å³ per formula unit, relative energy 0 meV/atom; a = 5.323 Å, c = 8.172 Å
   Zr (0.333, 0.667, 0.438): 12 V at 2.96–3.12 Å, 4 Zr at 3.06–3.24 Å
   V (0.000, 0.000, 0.500): 6 V at 2.58 Å, 6 Zr at 3.12 Å
   V (0.829, 0.171, 0.250): 6 V at 2.58–2.72 Å, 6 Zr at 2.96–3.07 Å


Crystal structures of Zr11VO24 (±6 kcal/mol)

1) Pmm2, 394.9 Å³ per formula unit, relative energy 12.2 kcal/mol; a = 7.194 Å, b = 10.634 Å, c = 5.162 Å
   Zr: 8 O at 2.01–2.46 Å
   V: 6 O at 1.82–2.34 Å
   O: 3 to 4 Zr at 2.01–2.46 Å, 0 to 1 V at 1.82–2.34 Å
2) P1, 415.4 Å³ per formula unit, relative energy 0.0 kcal/mol; a = 6.805 Å, b = 7.207 Å, c = 9.463 Å, α = 93.5 °, β = 91.4 °, γ = 116.1 °
   Zr: 7 O at 2.01–2.34 Å
   V: 6 O at 1.73–2.28 Å
   O: 2 to 4 Zr at 2.01–2.34 Å, 0 to 1 V at 1.73–2.28 Å


Relaxed crystal structures (±0.05 eV/atom)

Zr4V
Space group P-1 (No. 2), 10 atoms in the conventional cell
Cell: a = 5.571 Å, b = 5.905 Å, c = 7.529 Å, α = 80.61 °, β = 73.58 °, γ = 62.99 °
Zr ×2 at 0.7710 0.1728 0.1846
Zr ×2 at 0.2585 0.0491 0.3987
Zr ×2 at 0.2958 0.2665 0.9644
Zr ×2 at 0.1791 0.6255 0.2551
V ×2 at 0.6886 0.5468 0.4126
Volume 105.7 Å³ per formula unit, formation energy 0.071 eV/atom

Nd3Ti4O12
Space group Pnma (No. 62), 76 atoms in the conventional cell
Cell: a = 21.938 Å, b = 7.565 Å, c = 5.400 Å
Nd ×4 at 0.7996 0.7500 0.0614
Nd ×4 at 0.1777 0.7500 0.9259
Nd ×4 at 0.4726 0.2500 0.9549
Ti ×8 at 0.3219 0.9992 0.9384
Ti ×8 at 0.0608 0.0104 0.9505
O ×8 at 0.6143 0.9392 0.8646
O ×8 at 0.7377 0.5377 0.7922
O ×4 at 0.5632 0.2500 0.6624
O ×8 at 0.4871 0.5376 0.7506
O ×8 at 0.3577 0.9706 0.6203
O ×4 at 0.8132 0.7500 0.5021
O ×4 at 0.6945 0.7500 0.1481
O ×4 at 0.9302 0.2500 0.9693
Volume 224.1 Å³ per formula unit, formation energy -3.560 eV/atom

LiMn2N3
Space group Cmc2_1 (No. 36), 24 atoms in the conventional cell
Cell: a = 9.446 Å, b = 5.491 Å, c = 4.946 Å
Li ×4 at 0.0000 0.1660 0.9762
Mn ×8 at 0.6666 0.1645 0.9862
N ×8 at 0.6836 0.1511 0.3585
N ×4 at 0.0000 0.2064 0.4064
Volume 64.1 Å³ per formula unit, formation energy -0.173 eV/atom


Crystal structures of Mg6ZrV (±5 kJ/mol)

1) Amm2, 169.9 Å³ per formula unit, energy above the lowest 0.0 kJ/mol
   Mg: 8 Mg at 2.99–3.27 Å, 2 Zr at 3.05–3.31 Å, 2 V at 3.10 Å
   Mg: 10 Mg at 3.05–3.27 Å, 2 Zr at 3.10 Å
   Mg: 8 Mg at 3.02–3.20 Å, 2 V at 3.08–3.29 Å, 2 Zr at 3.12 Å
   Mg: 10 Mg at 3.05–3.20 Å, 2 V at 3.10 Å
   Zr: 2 V at 2.89 Å, 10 Mg at 3.05–3.31 Å
   V: 2 Zr at 2.89 Å, 10 Mg at 3.08–3.29 Å

2) Amm2, 170.8 Å³ per formula unit, energy above the lowest 26.2 kJ/mol
   Mg: 8 Mg at 3.05–3.15 Å, 2 V at 3.13–3.21 Å, 2 Zr at 3.17 Å
   Mg: 8 Mg at 3.01–3.34 Å, 2 V at 3.07 Å, 2 Zr at 3.10 Å
   Mg: 2 Zr at 3.05 Å, 10 Mg at 3.07–3.24 Å
   Mg: 10 Mg at 3.01–3.34 Å, 2 V at 3.02 Å
   Zr: 10 Mg at 3.05–3.18 Å, 2 V at 3.07 Å
   V: 10 Mg at 3.02–3.21 Å, 2 Zr at 3.07 Å


Crystal structures of ZrVCo (±0.5 kcal/mol)

a) Amm2, 45.5 Å³ per formula unit, relative energy 0.0 kcal/mol; a = 8.104 Å, b = 5.106 Å, c = 8.801 Å
   Zr (0.321, 0.000, 0.664): 4 Zr at 2.90–3.12 Å, 7 Co at 2.92–3.01 Å, 5 V at 2.97 Å
   Zr (0.195, 0.000, 0.333): 5 Co at 2.86–3.00 Å, 7 V at 2.96–3.03 Å, 4 Zr at 3.09–3.15 Å
   V (0.000, 0.246, 0.589): 2 Co at 2.51–2.58 Å, 4 V at 2.51–2.64 Å, 6 Zr at 2.96–3.03 Å
   V (0.265, 0.000, 0.998): 4 Co at 2.43–2.58 Å, 3 V at 2.64–3.81 Å, 6 Zr at 2.97–3.00 Å
   Co (0.500, 0.000, 0.171): 2 V at 2.44 Å, 4 Co at 2.47–2.62 Å, 6 Zr at 2.86–2.94 Å
   Co (0.500, 0.757, 0.413): 2 V at 2.43 Å, 4 Co at 2.47–2.62 Å, 6 Zr at 2.86–2.93 Å
   Co (0.000, 0.000, 0.836): 6 V at 2.51–2.58 Å, 6 Zr at 3.00 Å

b) Amm2, 45.6 Å³ per formula unit, relative energy 1.3 kcal/mol; a = 8.329 Å, b = 5.128 Å, c = 8.540 Å
   Zr (0.182, 0.000, 0.671): 7 Co at 2.84–2.99 Å, 5 V at 2.98–3.02 Å, 4 Zr at 3.03–3.09 Å
   Zr (0.302, 0.000, 0.336): 5 Co at 2.88–2.97 Å, 7 V at 2.96–3.05 Å, 4 Zr at 3.03–3.30 Å
   V (0.000, 0.000, 0.155): 6 Co at 2.43–2.51 Å, 6 Zr at 2.96–2.98 Å
   V (0.500, 0.753, 0.588): 4 V at 2.44–2.60 Å, 2 Co at 2.58 Å, 6 Zr at 2.99–3.02 Å
   V (0.500, 0.000, 0.831): 4 V at 2.44–2.55 Å, 2 Co at 2.57 Å, 6 Zr at 2.98–3.05 Å
   Co (0.247, 0.000, 0.003): 4 V at 2.43–2.58 Å, 2 Co at 2.57 Å, 6 Zr at 2.88–2.99 Å
   Co (0.000, 0.247, 0.408): 2 V at 2.47–2.51 Å, 4 Co at 2.53–2.60 Å, 6 Zr at 2.84–2.99 Å